## Relaxed crystal structures (computed, from a machine-learned potential, ±3 kJ/mol per atom)

LiFeNbO4
Space group P4_322 (No. 95), 28 atoms in the conventional cell
Cell: a = 6.204 Å, c = 8.098 Å
Li ×4 at 0.5000 0.7159 0.0000
Nb ×4 at 0.7150 0.0000 0.2500
Fe ×4 at 0.7582 0.7582 0.6250
O ×8 at 0.5247 0.7667 0.2596
O ×8 at 0.7681 0.9722 0.0096
Volume 77.9 Å³ per formula unit, formation energy −1607 kJ/mol

Li2Fe3NbO8
Space group R-3m (No. 166), 42 atoms in the conventional cell
Cell: a = 5.928 Å, c = 14.805 Å
Li ×6 at 0.6667 0.3333 0.2033
Nb ×3 at 0.3333 0.6667 0.1667
Fe ×9 at 0.5000 0.0000 0.0000
O ×6 at 0.6667 0.3333 0.0674
O ×18 at 0.0306 0.5153 0.2503
Volume 150.2 Å³ per formula unit, formation energy −2850 kJ/mol

Li8Fe3NbO12
Space group P-1 (No. 2), 24 atoms in the conventional cell
Cell: a = 4.890 Å, b = 5.560 Å, c = 7.412 Å, α = 80.40 °, β = 89.94 °, γ = 89.98 °
Li ×2 at 0.4939 0.3605 0.1817
Li ×2 at 0.4993 0.3534 0.6612
Li ×2 at 0.9939 0.1566 0.3271
Li ×2 at 0.0002 0.1625 0.8144
Nb ×1 at 0.5000 0.0000 0.0000
Fe ×1 at 0.0000 0.5000 0.5000
Fe ×1 at 0.5000 0.0000 0.5000
Fe ×1 at 0.0000 0.5000 0.0000
O ×2 at 0.8546 0.5038 0.2623
O ×2 at 0.3088 0.3297 0.4286
O ×2 at 0.6731 0.3236 0.9267
O ×2 at 0.1756 0.1735 0.0727
O ×2 at 0.8273 0.1930 0.5709
O ×2 at 0.6435 0.0024 0.2501
Volume 198.7 Å³ per formula unit, formation energy −4748 kJ/mol